Lowest-energy products of mixtures of solids, 0 K (calculated)

CrCl3 + Tl ⟶ CrCl2 + TlCl   −0.55 ± 0.1 eV
PrBr3 + Mg: no products of lower energy found
2 ZrTe2 + 13 Ni ⟶ 2 Ni3Te2 + Zr2Ni7   −0.43 ± 0.7 eV
Tb2S3 + Y ⟶ 2 TbS + YS   −1.80 ± 0.2 eV
ReCl4 + EuCl3: no products of lower energy found
Gd2O3 + SiO2 ⟶ Gd2SiO5   −0.92 ± 0.13 eV
PtF4 + Xe: no products of lower energy found
BaTe + Ga: no products of lower energy found
IrI3 + SrI2: no products of lower energy found
BeTe + Ag: no products of lower energy found